## Relaxed crystal structures (computed, ±1.2 kcal/mol per atom)

PrPtF7
Space group P2_1/c (No. 14), 36 atoms in the conventional cell
Cell: a = 9.079 Å, b = 5.511 Å, c = 12.196 Å, β = 118.40 °
Pr ×4 at 0.6890 0.7607 0.2635
Pt ×4 at 0.2262 0.7560 0.4575
F ×4 at 0.7908 0.4289 0.4150
F ×4 at 0.2214 0.4460 0.0386
F ×4 at 0.9857 0.7671 0.3631
F ×4 at 0.4670 0.7557 0.5489
F ×4 at 0.7740 0.9627 0.1282
F ×4 at 0.7608 0.0633 0.6726
F ×4 at 0.5375 0.3921 0.7295
Volume 134.2 Å³ per formula unit, formation energy −563 kcal/mol

---

Zn2Al2S5
Space group R-3m (No. 166), 27 atoms in the conventional cell
Cell: a = 3.637 Å, c = 44.938 Å
Al ×6 at 0.6667 0.3333 0.6092
Zn ×6 at 0.6667 0.3333 0.4673
S ×3 at 0.0000 0.0000 0.5000
S ×6 at 0.6667 0.3333 0.5613
S ×6 at 0.0000 0.0000 0.3693
Volume 171.6 Å³ per formula unit, formation energy −224 kcal/mol
Same arrangement of atoms: Ga2Fe2S5, Zn2Ga2S5

---

MgNiVP2O9
Space group Pnma (No. 62), 56 atoms in the conventional cell
Cell: a = 13.917 Å, b = 6.191 Å, c = 7.208 Å
Mg ×4 at 0.7752 0.7500 0.9164
V ×4 at 0.8804 0.7500 0.3510
Ni ×4 at 0.0000 0.5000 0.0000
P ×4 at 0.9298 0.2500 0.3563
P ×4 at 0.6919 0.7500 0.3789
O ×8 at 0.3651 0.0371 0.6154
O ×4 at 0.4715 0.2500 0.3386
O ×4 at 0.9403 0.7500 0.1498
O ×4 at 0.7554 0.7500 0.2008
O ×8 at 0.3594 0.4389 0.1198
O ×4 at 0.2677 0.7500 0.9650
O ×4 at 0.4895 0.7500 0.9932
Volume 155.3 Å³ per formula unit, formation energy −806 kcal/mol

---

Mg6CoB
Space group Amm2 (No. 38), 16 atoms in the conventional cell
Cell: a = 3.206 Å, b = 9.300 Å, c = 10.100 Å
Mg ×4 at 0.0000 0.6676 0.1217
Mg ×2 at 0.0000 0.5000 0.8422
Mg ×4 at 0.5000 0.7735 0.8746
Mg ×2 at 0.5000 0.5000 0.5819
Co ×2 at 0.0000 0.5000 0.3413
B ×2 at 0.5000 0.5000 0.2421
Volume 150.6 Å³ per formula unit, formation energy 13 kcal/mol